# Crystal structure (computed, machine-learned potential, ±0.7 kcal/mol per atom)

SrCaNi4O12
Space group P4/mmm (No. 123), 18 atoms in the conventional cell
Cell: a = 5.305 Å, c = 7.490 Å
Sr ×1 at 0.5000 0.5000 0.5000
Ca ×1 at 0.0000 0.0000 0.0000
Ni ×4 at 0.5000 0.0000 0.7497
O ×8 at 0.7549 0.7549 0.7586
O ×2 at 0.5000 0.0000 0.5000
O ×2 at 0.5000 0.0000 0.0000
Volume 210.8 Å³ per formula unit, formation energy -328 kcal/mol